Relaxed crystal structures (computed, from a machine-learned potential, ±5 kJ/mol per atom)

### MnH10C3P3NO9
Space group P2_1/c (No. 14), 108 atoms in the conventional cell
Cell: a = 9.079 Å, b = 8.366 Å, c = 15.109 Å, β = 118.55 °
Mn ×4 at 0.9641 0.5381 0.2452
P ×4 at 0.0703 0.3022 0.4443
P ×4 at 0.2989 0.1757 0.7561
P ×4 at 0.6701 0.2067 0.5841
H ×4 at 0.9576 0.3598 0.5374
H ×4 at 0.2979 0.3946 0.6037
H ×4 at 0.5315 0.2499 0.8897
H ×4 at 0.6916 0.4600 0.6140
H ×4 at 0.3604 0.3681 0.5110
H ×4 at 0.3431 0.0757 0.5310
H ×4 at 0.1522 0.0635 0.5923
H ×4 at 0.3414 0.9628 0.6659
H ×4 at 0.5815 0.2558 0.7079
H ×4 at 0.5912 0.0500 0.6870
C ×4 at 0.2873 0.3160 0.5433
C ×4 at 0.2851 0.0810 0.6440
C ×4 at 0.5498 0.1653 0.6498
N ×4 at 0.3633 0.1582 0.5874
O ×4 at 0.0277 0.4648 0.3958
O ×4 at 0.9616 0.2675 0.4979
O ×4 at 0.0582 0.1595 0.3819
O ×4 at 0.2105 0.0536 0.7874
O ×4 at 0.4923 0.1760 0.8309
O ×4 at 0.2298 0.3415 0.7398
O ×4 at 0.6398 0.3874 0.5545
O ×4 at 0.8475 0.1766 0.6654
O ×4 at 0.6020 0.1197 0.4858
Volume 252.0 Å³ per formula unit, formation energy -3221 kJ/mol

---

### La2SbS5Br
Space group P2_1/c (No. 14), 36 atoms in the conventional cell
Cell: a = 5.485 Å, b = 17.781 Å, c = 8.867 Å, β = 90.01 °
La ×4 at 0.2519 0.4708 0.2266
La ×4 at 0.2409 0.1993 0.1566
Sb ×4 at 0.7050 0.3309 0.9874
S ×4 at 0.0589 0.3267 0.3451
S ×4 at 0.4413 0.1738 0.8465
S ×4 at 0.7535 0.4577 0.0746
S ×4 at 0.2583 0.3464 0.9820
S ×4 at 0.7443 0.3581 0.7182
Br ×4 at 0.2485 0.0280 0.0958
Volume 216.2 Å³ per formula unit, formation energy -1427 kJ/mol